Relaxed crystal structures (calculated, ±0.05 eV/atom)

### MgTi3V5O16
Space group P1 (No. 1), 25 atoms in the conventional cell
Cell: a = 5.847 Å, b = 5.861 Å, c = 9.041 Å, α = 88.97 °, β = 89.58 °, γ = 60.39 °
Mg ×1 at 0.6611 0.6639 0.8780
Ti ×1 at 0.8083 0.8762 0.2011
Ti ×1 at 0.3429 0.7962 0.2164
Ti ×1 at 0.1544 0.6761 0.6928
V ×1 at 0.6668 0.6534 0.4899
V ×1 at 0.8658 0.3415 0.2196
V ×1 at 0.3197 0.3362 0.9868
V ×1 at 0.1693 0.1673 0.7042
V ×1 at 0.6566 0.1686 0.7051
O ×1 at 0.8265 0.8237 0.5965
O ×1 at 0.5365 0.9366 0.3331
O ×1 at 0.6711 0.6671 0.0944
O ×1 at 0.0074 0.9956 0.3089
O ×1 at 0.9969 0.9982 0.8032
O ×1 at 0.3457 0.8230 0.5967
O ×1 at 0.9664 0.5050 0.3312
O ×1 at 0.5287 0.5107 0.3366
O ×1 at 0.1654 0.6639 0.0994
O ×1 at 0.8206 0.3598 0.5950
O ×1 at 0.4682 0.4816 0.8397
O ×1 at 0.0357 0.4826 0.8379
O ×1 at 0.3279 0.3414 0.5971
O ×1 at 0.6625 0.1852 0.0989
O ×1 at 0.4752 0.0409 0.8416
O ×1 at 0.1873 0.1720 0.0971
Volume 269.4 Å³ per formula unit, formation energy -2.777 eV/atom

---

### Na3Al
Space group Fm-3m (No. 225), 16 atoms in the conventional cell
Cell: a = 7.636 Å
Na ×8 at 0.7500 0.7500 0.2500
Na ×4 at 0.0000 0.5000 0.0000
Al ×4 at 0.5000 0.5000 0.0000
Volume 111.3 Å³ per formula unit, formation energy 0.166 eV/atom

---

### HfN2
Space group P6_3/mmc (No. 194), 6 atoms in the conventional cell
Cell: a = 3.248 Å, c = 7.582 Å
Hf ×2 at 0.3333 0.6667 0.7500
N ×4 at 0.0000 0.0000 0.9043
Volume 34.6 Å³ per formula unit, formation energy -0.707 eV/atom


Relaxed crystal structure (±0.03 eV per atom)

La2MoO6
Space group R-3 (No. 148), 27 atoms in the conventional cell
Cell: a = 5.795 Å, c = 12.729 Å
La ×6; neighbours 9 O at 2.36–2.80 Å
Mo ×3; neighbours 6 O at 1.90 Å
O ×18; neighbours 1 Mo at 1.90 Å, 3 La at 2.36–2.80 Å
Volume 123.4 Å³ per formula unit, formation energy -26.82 eV per formula unit
Same arrangement of atoms: La2WO6